Crystal structures (calculated, machine-learned potential, ±0.7 kcal/mol per atom)

### Li5Mn8B8O24
Space group P1 (No. 1), 45 atoms in the conventional cell
Cell: a = 5.175 Å, b = 8.982 Å, c = 11.173 Å, α = 67.70 °, β = 77.00 °, γ = 89.87 °
Li ×1; neighbours 4 O at 1.85–2.04 Å
Li ×1; neighbours 4 O at 1.89–2.06 Å
Li ×1; neighbours 4 O at 1.87–2.11 Å
Li ×1; neighbours 4 O at 1.84–2.06 Å
Li ×1; neighbours 4 O at 1.96–2.13 Å
Mn ×1; neighbours 5 O at 1.90–2.02 Å
Mn ×1; neighbours 5 O at 1.99–2.28 Å
Mn ×1; neighbours 5 O at 1.98–2.31 Å
Mn ×1; neighbours 5 O at 1.90–2.10 Å
Mn ×1; neighbours 5 O at 2.05–2.19 Å
Mn ×1; neighbours 5 O at 1.90–2.02 Å
Mn ×1; neighbours 5 O at 2.06–2.20 Å
Mn ×1; neighbours 5 O at 2.03–2.19 Å
B ×1; neighbours 3 O at 1.34–1.40 Å
B ×1; neighbours 3 O at 1.36–1.40 Å
B ×1; neighbours 3 O at 1.36–1.40 Å
B ×1; neighbours 3 O at 1.34–1.40 Å
B ×1; neighbours 3 O at 1.35–1.42 Å
B ×1; neighbours 3 O at 1.34–1.41 Å
B ×1; neighbours 3 O at 1.34–1.41 Å
B ×1; neighbours 3 O at 1.34–1.41 Å
O ×1; neighbours 1 B at 1.40 Å, 2 Mn at 1.90–2.10 Å
O ×1; neighbours 1 B at 1.34 Å, 1 Li at 1.93 Å, 1 Mn at 2.02 Å
O ×1; neighbours 1 B at 1.40 Å, 2 Mn at 1.90–2.11 Å
O ×1; neighbours 1 B at 1.38 Å, 1 Li at 1.96 Å, 2 Mn at 2.13–2.19 Å
O ×1; neighbours 1 B at 1.40 Å, 2 Mn at 1.90–2.06 Å
O ×1; neighbours 1 B at 1.41 Å, 2 Mn at 1.93–2.14 Å, 1 Li at 2.11 Å
O ×1; neighbours 1 B at 1.38 Å, 1 Li at 2.06 Å, 2 Mn at 2.10–2.19 Å
O ×1; neighbours 1 B at 1.34 Å, 1 Li at 1.85 Å, 1 Mn at 1.92 Å
O ×1; neighbours 1 B at 1.40 Å, 1 Li at 1.95 Å, 2 Mn at 1.99–2.31 Å
O ×1; neighbours 1 B at 1.37 Å, 1 Li at 1.89 Å, 2 Mn at 2.09–2.28 Å
O ×1; neighbours 1 B at 1.34 Å, 1 Li at 1.89 Å, 1 Mn at 2.00 Å
O ×1; neighbours 1 B at 1.36 Å, 2 Li at 1.96–2.10 Å, 1 Mn at 2.06 Å
O ×1; neighbours 1 B at 1.40 Å, 2 Mn at 1.93–2.18 Å
O ×1; neighbours 1 B at 1.41 Å, 2 Mn at 1.92–2.12 Å
O ×1; neighbours 1 B at 1.38 Å, 2 Mn at 2.04–2.19 Å, 1 Li at 2.07 Å
O ×1; neighbours 1 B at 1.34 Å, 1 Li at 1.89 Å, 1 Mn at 1.98 Å
O ×1; neighbours 1 B at 1.35 Å, 1 Li at 1.87 Å, 1 Mn at 2.03 Å
O ×1; neighbours 1 B at 1.38 Å, 2 Mn at 1.90–2.12 Å
O ×1; neighbours 1 B at 1.41 Å, 2 Mn at 1.95–2.15 Å, 1 Li at 2.01 Å
O ×1; neighbours 1 B at 1.42 Å, 2 Mn at 1.97–2.18 Å, 1 Li at 2.04 Å
O ×1; neighbours 1 B at 1.39 Å, 2 Mn at 2.02–2.16 Å, 1 Li at 2.06 Å
O ×1; neighbours 1 B at 1.39 Å, 1 Li at 1.99 Å, 2 Mn at 2.10–2.20 Å
O ×1; neighbours 1 B at 1.36 Å, 2 Li at 1.84–2.13 Å, 1 Mn at 2.05 Å
O ×1; neighbours 1 B at 1.34 Å, 1 Li at 1.91 Å, 1 Mn at 1.99 Å
Volume 466.2 Å³ per formula unit, formation energy −2491 kcal/mol

### LiMn4B4O12
Space group P1 (No. 1), 21 atoms in the conventional cell
Cell: a = 5.115 Å, b = 5.770 Å, c = 8.464 Å, α = 97.15 °, β = 98.61 °, γ = 115.20 °
Li ×1; neighbours 4 O at 1.91–2.06 Å
Mn ×1; neighbours 6 O at 1.86–2.45 Å
Mn ×1; neighbours 5 O at 1.98–2.40 Å
Mn ×1; neighbours 6 O at 1.89–2.30 Å
Mn ×1; neighbours 5 O at 1.86–2.03 Å
B ×1; neighbours 3 O at 1.33–1.40 Å
B ×1; neighbours 3 O at 1.37 Å
B ×1; neighbours 3 O at 1.35–1.39 Å
B ×1; neighbours 3 O at 1.37–1.39 Å
O ×1; neighbours 1 B at 1.39 Å, 2 Mn at 1.89–2.09 Å
O ×1; neighbours 1 B at 1.37 Å, 2 Mn at 1.86–2.45 Å
O ×1; neighbours 1 B at 1.37 Å, 2 Mn at 1.86–2.21 Å
O ×1; neighbours 1 B at 1.40 Å, 2 Mn at 1.93–1.97 Å
O ×1; neighbours 1 B at 1.37 Å, 2 Mn at 1.93–2.04 Å
O ×1; neighbours 1 B at 1.39 Å, 2 Mn at 1.92–2.20 Å
O ×1; neighbours 1 B at 1.33 Å, 1 Li at 1.91 Å, 1 Mn at 1.98 Å
O ×1; neighbours 1 B at 1.39 Å, 2 Mn at 1.98 Å
O ×1; neighbours 1 B at 1.37 Å, 1 Li at 1.94 Å, 2 Mn at 1.99–2.40 Å
O ×1; neighbours 1 B at 1.35 Å, 1 Mn at 1.88 Å, 1 Li at 2.06 Å
O ×1; neighbours 1 B at 1.39 Å, 2 Mn at 1.92–2.03 Å
O ×1; neighbours 1 B at 1.38 Å, 1 Li at 2.02 Å, 2 Mn at 2.08–2.30 Å
Volume 218.5 Å³ per formula unit, formation energy −1126 kcal/mol

### LiMn2B2O6
Space group P-1 (No. 2), 22 atoms in the conventional cell
Cell: a = 5.164 Å, b = 5.747 Å, c = 9.043 Å, α = 105.49 °, β = 91.57 °, γ = 112.31 °
Li ×2; neighbours 4 O at 1.90–2.00 Å
Mn ×2; neighbours 5 O at 1.89–2.00 Å
Mn ×2; neighbours 5 O at 2.04–2.24 Å
B ×2; neighbours 3 O at 1.35–1.40 Å
B ×2; neighbours 3 O at 1.35–1.40 Å
O ×2; neighbours 1 B at 1.40 Å, 1 Li at 1.96 Å, 2 Mn at 2.12–2.13 Å
O ×2; neighbours 1 B at 1.40 Å, 2 Mn at 1.92–1.99 Å
O ×2; neighbours 1 B at 1.35 Å, 1 Mn at 1.89 Å, 1 Li at 1.90 Å
O ×2; neighbours 1 B at 1.40 Å, 1 Li at 2.00 Å, 2 Mn at 2.00–2.24 Å
O ×2; neighbours 1 B at 1.37 Å, 2 Mn at 1.91–2.15 Å
O ×2; neighbours 1 B at 1.35 Å, 1 Li at 1.91 Å, 1 Mn at 2.04 Å
Volume 118.4 Å³ per formula unit, formation energy −603 kcal/mol

### Li3MnB8O15
Space group P2_1/c (No. 14), 108 atoms in the conventional cell
Cell: a = 9.417 Å, b = 10.750 Å, c = 11.546 Å, β = 91.91 °
Li ×4; neighbours 4 O at 1.96–2.15 Å
Li ×4; neighbours 4 O at 1.91–2.04 Å
Li ×4; neighbours 3 O at 1.91–1.97 Å
Mn ×4; neighbours 6 O at 1.86–2.70 Å
B ×4; neighbours 3 O at 1.34–1.39 Å
B ×4; neighbours 3 O at 1.36–1.37 Å
B ×4; neighbours 4 O at 1.46–1.49 Å
B ×4; neighbours 3 O at 1.34–1.41 Å
B ×4; neighbours 3 O at 1.35–1.37 Å
B ×4; neighbours 4 O at 1.45–1.50 Å
B ×4; neighbours 3 O at 1.35–1.39 Å
B ×4; neighbours 3 O at 1.33–1.41 Å
O ×4; neighbours 2 B at 1.38–1.49 Å, 2 Li at 2.12–2.15 Å
O ×4; neighbours 1 B at 1.34 Å, 1 Li at 1.91 Å, 1 Mn at 1.97 Å
O ×4; neighbours 2 B at 1.37–1.47 Å, 1 Li at 2.00 Å
O ×4; neighbours 2 B at 1.37–1.41 Å, 1 Li at 2.00 Å
O ×4; neighbours 2 B at 1.37–1.39 Å, 1 Mn at 2.70 Å
O ×4; neighbours 1 B at 1.34 Å, 1 Mn at 1.87 Å, 1 Li at 2.04 Å
O ×4; neighbours 2 B at 1.36–1.50 Å, 1 Li at 1.99 Å
O ×4; neighbours 2 B at 1.37–1.46 Å, 1 Mn at 2.52 Å
O ×4; neighbours 1 B at 1.35 Å, 1 Mn at 1.89 Å, 1 Li at 1.91 Å
O ×4; neighbours 2 B at 1.36–1.46 Å, 1 Li at 1.96 Å
O ×4; neighbours 2 B at 1.34–1.45 Å
O ×4; neighbours 2 B at 1.35–1.47 Å
O ×4; neighbours 1 B at 1.33 Å, 1 Mn at 1.86 Å
O ×4; neighbours 2 B at 1.38–1.47 Å, 1 Li at 1.95 Å
O ×4; neighbours 2 B at 1.39–1.41 Å, 1 Li at 1.97 Å
Volume 292.1 Å³ per formula unit, formation energy −1604 kcal/mol


Polymorphs of Mg6MnB (±7 meV/atom)

1) Pm, 155.1 Å³ per formula unit, relative energy 60 meV/atom; a = 6.903 Å, b = 4.474 Å, c = 10.042 Å, β = 90.9 °
   Mg: 0 to 2 B at 2.24–2.81 Å, 1 to 2 Mn at 2.78–3.57 Å, 8 to 11 Mg at 2.81–3.50 Å
   Mn: 1 B at 2.06–2.09 Å, 10 to 12 Mg at 2.78–3.57 Å
   B: 1 Mn at 2.06–2.09 Å, 5 to 7 Mg at 2.24–2.81 Å
2) Pm, 150.9 Å³ per formula unit, relative energy 0 meV/atom; a = 7.105 Å, b = 3.207 Å, c = 7.240 Å, β = 113.8 °
   Mg: 0 to 2 B at 2.54–2.66 Å, 1 to 2 Mn at 2.84–3.03 Å, 10 Mg at 2.95–3.37 Å
   Mn: 2 B at 2.01 Å, 9 Mg at 2.84–3.03 Å, 2 Mn at 3.21 Å
   B: 2 Mn at 2.01 Å, 6 Mg at 2.54–2.66 Å


Polymorphs of Li3Mn4B4O12

1) P1, 237.3 Å³ per formula unit, energy above the lowest 8 meV/atom; a = 7.732 Å, b = 8.061 Å, c = 9.035 Å, α = 67.3 °, β = 66.0 °, γ = 80.5 °
   Li: 4 O at 1.85–2.07 Å
   Mn: 5 O at 1.89–2.30 Å
   B: 3 O at 1.34–1.43 Å
   O: 1 B at 1.34–1.43 Å, 0 to 2 Li at 1.85–2.07 Å, 1 to 2 Mn at 1.89–2.30 Å

2) Pc, 234.0 Å³ per formula unit, energy above the lowest 8 meV/atom; a = 5.190 Å, b = 8.961 Å, c = 11.272 Å, β = 116.8 °
   Li: 4 O at 1.81–2.29 Å
   Mn: 5 O at 1.89–2.28 Å
   B: 3 O at 1.33–1.41 Å
   O: 1 B at 1.33–1.41 Å, 1 to 2 Mn at 1.89–2.28 Å, 0 to 2 Li at 1.81–2.29 Å

3) P-1, 236.5 Å³ per formula unit, energy above the lowest 5 meV/atom; a = 6.053 Å, b = 9.034 Å, c = 9.064 Å, α = 81.0 °, β = 81.7 °, γ = 76.5 °
   Li: 4 O at 1.88–2.07 Å
   Mn: 5 O at 1.91–2.30 Å
   B: 3 O at 1.35–1.40 Å
   O: 1 B at 1.35–1.40 Å, 0 to 2 Li at 1.88–2.07 Å, 1 to 2 Mn at 1.91–2.30 Å

4) P1, 235.0 Å³ per formula unit, energy above the lowest 0 meV/atom; a = 8.934 Å, b = 8.939 Å, c = 11.356 Å, α = 91.0 °, β = 112.1 °, γ = 119.8 °
   Li: 4 O at 1.81–2.14 Å
   Mn: 5 to 6 O at 1.87–2.49 Å
   B: 3 O at 1.33–1.43 Å
   O: 1 B at 1.33–1.43 Å, 1 to 2 Mn at 1.87–2.49 Å, 0 to 2 Li at 1.81–2.14 Å

5) P-1, 235.7 Å³ per formula unit, energy above the lowest 9 meV/atom; a = 6.037 Å, b = 8.876 Å, c = 9.159 Å, α = 82.5 °, β = 83.5 °, γ = 76.5 °
   Li: 4 O at 1.87–2.01 Å
   Mn: 5 O at 1.92–2.26 Å
   B: 3 O at 1.34–1.42 Å
   O: 1 B at 1.34–1.42 Å, 1 to 2 Mn at 1.92–2.26 Å, 0 to 2 Li at 1.87–2.01 Å

6) P1, 234.0 Å³ per formula unit, energy above the lowest 3 meV/atom; a = 8.921 Å, b = 8.951 Å, c = 10.131 Å, α = 88.3 °, β = 88.6 °, γ = 60.2 °
   Li: 4 O at 1.83–2.10 Å
   Mn: 5 O at 1.90–2.33 Å
   B: 3 O at 1.34–1.42 Å
   O: 1 B at 1.34–1.42 Å, 0 to 2 Li at 1.83–2.10 Å, 1 to 2 Mn at 1.90–2.33 Å

7) P1, 236.8 Å³ per formula unit, energy above the lowest 7 meV/atom; a = 5.189 Å, b = 8.993 Å, c = 11.324 Å, α = 66.8 °, β = 78.3 °, γ = 90.0 °
   Li: 4 O at 1.85–2.18 Å
   Mn: 5 O at 1.88–2.36 Å
   B: 3 O at 1.34–1.44 Å
   O: 1 B at 1.34–1.44 Å, 0 to 2 Li at 1.85–2.18 Å, 1 to 2 Mn at 1.88–2.36 Å

8) P-1, 237.1 Å³ per formula unit, energy above the lowest 17 meV/atom; a = 5.101 Å, b = 7.828 Å, c = 12.095 Å, α = 79.4 °, β = 88.2 °, γ = 88.0 °
   Li: 4 O at 1.88–2.02 Å
   Mn: 5 O at 1.88–2.59 Å
   B: 3 O at 1.35–1.43 Å
   O: 1 B at 1.35–1.43 Å, 0 to 2 Li at 1.88–2.02 Å, 1 to 2 Mn at 1.88–2.59 Å


Polymorphs of Li2MnB2O6 (±1.7 kcal/mol)

1) P2_1/c, 93.4 Å³ per formula unit, relative energy 0.0 kcal/mol
   Li: 5 to 6 O at 1.91–2.40 Å
   Mn: 6 O at 1.84–1.98 Å
   B: 3 O at 1.31–1.42 Å
   O: 0 to 2 B at 1.31–1.42 Å, 1 to 3 Li at 1.91–2.40 Å, 0 to 2 Mn at 1.84–1.98 Å

2) P2_1/c, 101.7 Å³ per formula unit, relative energy 6.9 kcal/mol
   Li: 5 O at 1.93–2.24 Å
   Mn: 6 O at 1.83–2.00 Å
   B: 3 O at 1.35–1.39 Å
   O: 1 B at 1.35–1.39 Å, 1 Mn at 1.83–2.00 Å, 1 to 3 Li at 1.93–2.24 Å

3) P2_1/c, 103.4 Å³ per formula unit, relative energy 7.1 kcal/mol
   Li: 5 O at 1.98–2.18 Å
   Mn: 6 O at 1.90 Å
   B: 3 O at 1.37–1.39 Å
   O: 1 B at 1.37–1.39 Å, 1 Mn at 1.90 Å, 1 to 2 Li at 1.98–2.18 Å


Crystal structure (±0.7 kcal/mol per atom)

### Li5Mn8B8O24
Space group P1 (No. 1), 45 atoms in the conventional cell
Cell: a = 5.230 Å, b = 8.914 Å, c = 10.025 Å, α = 89.07 °, β = 87.61 °, γ = 89.39 °
Li ×1 at 0.6654 0.4922 0.4008; neighbours 4 O at 1.94–2.05 Å
Li ×1 at 0.3607 0.5242 0.6652; neighbours 4 O at 1.90–2.07 Å
Li ×1 at 0.3530 0.4863 0.1614; neighbours 4 O at 1.88–2.04 Å
Li ×1 at 0.1294 0.0021 0.9217; neighbours 4 O at 1.88–2.04 Å
Li ×1 at 0.1621 0.0085 0.4158; neighbours 4 O at 1.85–2.02 Å
Mn ×1 at 0.8573 0.3039 0.6254; neighbours 6 O at 1.87–2.67 Å
Mn ×1 at 0.8493 0.6809 0.1336; neighbours 5 O at 1.93–1.98 Å
Mn ×1 at 0.6470 0.8117 0.8816; neighbours 5 O at 1.89–1.99 Å
Mn ×1 at 0.6821 0.1529 0.3652; neighbours 5 O at 2.02–2.23 Å
Mn ×1 at 0.3296 0.8604 0.6351; neighbours 5 O at 2.03–2.20 Å
Mn ×1 at 0.3481 0.1577 0.1241; neighbours 5 O at 2.03–2.21 Å
Mn ×1 at 0.1552 0.3458 0.8809; neighbours 5 O at 2.03–2.25 Å
Mn ×1 at 0.1607 0.6667 0.3895; neighbours 5 O at 2.05–2.21 Å
B ×1 at 0.8323 0.6548 0.6341; neighbours 3 O at 1.36–1.40 Å
B ×1 at 0.8435 0.3427 0.1303; neighbours 3 O at 1.37–1.40 Å
B ×1 at 0.6574 0.1504 0.8640; neighbours 3 O at 1.35–1.42 Å
B ×1 at 0.6724 0.8305 0.3764; neighbours 3 O at 1.34–1.43 Å
B ×1 at 0.3256 0.1908 0.6190; neighbours 3 O at 1.35–1.40 Å
B ×1 at 0.3179 0.8225 0.1218; neighbours 3 O at 1.32–1.40 Å
B ×1 at 0.1736 0.6835 0.8808; neighbours 3 O at 1.33–1.40 Å
B ×1 at 0.1796 0.3245 0.3766; neighbours 3 O at 1.36–1.41 Å
O ×1 at 0.9285 0.6878 0.9432; neighbours 1 B at 1.40 Å, 2 Mn at 1.94 Å
O ×1 at 0.9258 0.3238 0.4287; neighbours 1 B at 1.41 Å, 2 Mn at 1.99–2.12 Å, 1 Li at 2.04 Å
O ×1 at 0.7903 0.2785 0.8128; neighbours 1 B at 1.42 Å, 2 Mn at 1.91–2.15 Å
O ×1 at 0.7860 0.0191 0.8742; neighbours 1 B at 1.35 Å, 1 Li at 1.88 Å, 1 Mn at 1.99 Å
O ×1 at 0.8347 0.9443 0.3844; neighbours 1 B at 1.34 Å, 1 Li at 1.85 Å, 1 Mn at 2.02 Å
O ×1 at 0.7666 0.6921 0.3234; neighbours 1 B at 1.43 Å, 2 Mn at 1.94–2.20 Å, 1 Li at 2.00 Å
O ×1 at 0.7076 0.5287 0.6003; neighbours 1 B at 1.36 Å, 2 Li at 1.90–2.05 Å, 1 Mn at 2.16 Å
O ×1 at 0.6947 0.7713 0.6976; neighbours 1 B at 1.40 Å, 2 Mn at 1.89–2.17 Å
O ×1 at 0.7115 0.4752 0.1408; neighbours 1 B at 1.37 Å, 1 Li at 1.88 Å, 1 Mn at 1.98 Å
O ×1 at 0.7242 0.2096 0.1612; neighbours 1 B at 1.37 Å, 2 Mn at 2.08–2.10 Å
O ×1 at 0.5804 0.1871 0.5807; neighbours 1 B at 1.37 Å, 2 Mn at 1.87–2.23 Å
O ×1 at 0.5720 0.8085 0.0732; neighbours 1 B at 1.40 Å, 2 Mn at 1.94 Å
O ×1 at 0.4020 0.1645 0.9046; neighbours 1 B at 1.38 Å, 1 Li at 2.04 Å, 2 Mn at 2.07–2.21 Å
O ×1 at 0.4188 0.8380 0.4200; neighbours 1 B at 1.38 Å, 1 Li at 2.02 Å, 2 Mn at 2.08–2.20 Å
O ×1 at 0.2965 0.5561 0.8541; neighbours 1 B at 1.33 Å, 1 Li at 1.93 Å, 1 Mn at 2.03 Å
O ×1 at 0.2821 0.8231 0.8499; neighbours 1 B at 1.40 Å, 1 Li at 1.91 Å, 2 Mn at 1.95–2.18 Å
O ×1 at 0.3103 0.4553 0.3627; neighbours 1 B at 1.36 Å, 2 Li at 1.94–2.04 Å, 1 Mn at 2.05 Å
O ×1 at 0.2864 0.1894 0.3383; neighbours 1 B at 1.38 Å, 1 Li at 1.89 Å, 2 Mn at 2.12–2.18 Å
O ×1 at 0.2141 0.3280 0.6576; neighbours 1 B at 1.40 Å, 1 Li at 1.92 Å, 2 Mn at 1.92–2.25 Å
O ×1 at 0.1778 0.0689 0.6086; neighbours 1 B at 1.35 Å, 1 Li at 2.02 Å, 2 Mn at 2.03–2.67 Å
O ×1 at 0.2088 0.6889 0.1704; neighbours 1 B at 1.40 Å, 2 Mn at 1.93–2.21 Å, 1 Li at 1.95 Å
O ×1 at 0.1892 0.9510 0.1146; neighbours 1 B at 1.32 Å, 1 Li at 2.02 Å, 1 Mn at 2.03 Å
O ×1 at 0.0889 0.6758 0.5993; neighbours 1 B at 1.39 Å, 1 Li at 2.07 Å, 2 Mn at 2.12 Å
O ×1 at 0.1033 0.3439 0.0911; neighbours 1 B at 1.40 Å, 1 Li at 1.99 Å, 2 Mn at 2.11 Å
Volume 466.9 Å³ per formula unit, formation energy -2494 kcal/mol


Polymorphs of LiMn4B4O12 (±3 kcal/mol)

a) P1, 218.5 Å³ per formula unit, relative energy 0.0 kcal/mol; a = 5.115 Å, b = 5.770 Å, c = 8.464 Å, α = 97.2 °, β = 98.6 °, γ = 115.2 °
   Li: 4 O at 1.91–2.06 Å
   Mn: 5 to 6 O at 1.86–2.45 Å
   B: 3 O at 1.33–1.40 Å
   O: 1 B at 1.33–1.40 Å, 1 to 2 Mn at 1.86–2.45 Å, 0 to 1 Li at 1.91–2.06 Å
b) P-1, 226.4 Å³ per formula unit, relative energy 3.9 kcal/mol; a = 5.926 Å, b = 7.709 Å, c = 9.993 Å, α = 91.8 °, β = 94.4 °, γ = 95.5 °
   Li: 4 O at 1.87–1.99 Å
   Mn: 5 O at 1.84–2.21 Å
   B: 3 O at 1.32–1.41 Å
   O: 1 B at 1.32–1.41 Å, 1 to 2 Mn at 1.84–2.21 Å, 0 to 1 Li at 1.87–1.99 Å